Relaxed crystal structures (calculated, ±0.05 eV per atom)

MoW3Se2S6
Space group P3m1 (No. 156), 12 atoms in the conventional cell
Cell: a = 3.179 Å, c = 33.891 Å
Mo ×1 at 0.0000 0.0000 0.0962; neighbours 6 S at 2.40 Å
W ×1 at 0.0000 0.0000 0.4708; neighbours 6 S at 2.41 Å
W ×1 at 0.3333 0.6667 0.2833; neighbours 6 Se at 2.51 Å
W ×1 at 0.3333 0.6667 0.6526; neighbours 6 S at 2.41 Å
Se ×1 at 0.0000 0.0000 0.3337; neighbours 3 W at 2.51 Å
Se ×1 at 0.0000 0.0000 0.2330; neighbours 3 W at 2.51 Å
S ×1 at 0.0000 0.0000 0.6986; neighbours 3 W at 2.41 Å
S ×1 at 0.3333 0.6667 0.0504; neighbours 3 Mo at 2.40 Å
S ×1 at 0.3333 0.6667 0.4247; neighbours 3 W at 2.41 Å
S ×1 at 0.3333 0.6667 0.1421; neighbours 3 Mo at 2.41 Å
S ×1 at 0.3333 0.6667 0.5168; neighbours 3 W at 2.41 Å
S ×1 at 0.0000 0.0000 0.6065; neighbours 3 W at 2.41 Å
Volume 296.7 Å³ per formula unit, formation energy -9.82 eV per formula unit

---

Pd6PbAs
Space group R-3m (No. 166), 24 atoms in the conventional cell
Cell: a = 4.452 Å, c = 21.529 Å
As ×3 at 0.3333 0.6667 0.6667; neighbours 14 Pd at 2.48–3.21 Å
Pd ×6 at 0.6667 0.3333 0.7013; neighbours 3 As at 2.68 Å, 10 Pd at 2.68–3.10 Å, 1 Pb at 2.84 Å
Pd ×6 at 0.0000 0.0000 0.8846; neighbours 1 As at 2.48 Å, 10 Pd at 2.63–3.39 Å, 3 Pb at 2.80 Å
Pd ×6 at 0.0000 0.0000 0.7564; neighbours 8 Pd at 2.63–2.83 Å, 3 Pb at 3.06 Å, 3 As at 3.21 Å
Pb ×3 at 0.6667 0.3333 0.8333; neighbours 14 Pd at 2.80–3.06 Å
Volume 123.2 Å³ per formula unit, formation energy -2.38 eV per formula unit
Same arrangement of atoms: Pd6SnAs


Relaxed crystal structure (±0.03 eV/atom)

CsGd2Ag3Te5
Space group Cmcm (No. 63), 44 atoms in the conventional cell
Cell: a = 4.526 Å, b = 16.140 Å, c = 18.420 Å
Cs ×4 at 0.0000 0.4420 0.2500; neighbours 8 Te at 3.76–3.82 Å, 7 Ag at 4.17–4.63 Å, 2 Cs at 4.53 Å, 6 Gd at 4.94–5.46 Å
Gd ×8 at 0.0000 0.3091 0.9063; neighbours 6 Te at 3.07–3.14 Å, 5 Ag at 3.66–3.79 Å, 4 Gd at 4.53–4.55 Å, 3 Cs at 4.94–5.46 Å
Ag ×4 at 0.0000 0.1590 0.2500; neighbours 4 Te at 2.75–2.87 Å, 4 Gd at 3.70 Å, 3 Cs at 4.17–4.57 Å
Ag ×8 at 0.5000 0.4151 0.4679; neighbours 4 Te at 2.81–2.86 Å, 1 Ag at 2.99 Å, 3 Gd at 3.66–3.79 Å, 2 Cs at 4.63 Å
Te ×8 at 0.5000 0.4384 0.8805; neighbours 3 Ag at 2.82–2.87 Å, 2 Gd at 3.11 Å, 2 Cs at 3.82 Å
Te ×8 at 0.0000 0.3235 0.4268; neighbours 2 Ag at 2.81 Å, 3 Gd at 3.08–3.14 Å, 1 Cs at 3.78 Å
Te ×4 at 0.5000 0.2562 0.2500; neighbours 2 Ag at 2.75 Å, 2 Gd at 3.07 Å, 2 Cs at 3.76 Å
Volume 336.4 Å³ per formula unit, formation energy -1.048 eV/atom